Crystal structure (calculated, ±3 kJ/mol per atom)

MnPdTe
Space group F-43m (No. 216), 12 atoms in the conventional cell
Cell: a = 6.284 Å
Mn ×4 at 0.0000 0.5000 0.0000
Te ×4 at 0.0000 0.5000 0.5000
Pd ×4 at 0.2500 0.2500 0.7500
Volume 62.0 Å³ per formula unit, formation energy -142 kJ/mol
Same arrangement of atoms: TaRuBi, TaOsPb, MgAgSb, MoTcZn